Crystal structures (calculated, machine-learned potential, ±0.03 eV per atom)

### ScMn2SbO6
Space group P1 (No. 1), 20 atoms in the conventional cell
Cell: a = 6.177 Å, b = 6.234 Å, c = 6.236 Å, α = 91.07 °, β = 91.05 °, γ = 90.72 °
Sc ×1 at 0.9398 0.4370 0.2503
Sc ×1 at 0.2517 0.9416 0.4356
Mn ×1 at 0.4393 0.2521 0.9511
Mn ×1 at 0.0563 0.5596 0.7540
Mn ×1 at 0.7482 0.0536 0.5656
Mn ×1 at 0.5594 0.7483 0.0431
Sb ×1 at 0.9997 0.9992 0.9988
Sb ×1 at 0.4993 0.4986 0.4986
O ×1 at 0.1966 0.5821 0.4153
O ×1 at 0.4196 0.1988 0.5569
O ×1 at 0.5901 0.4332 0.2010
O ×1 at 0.8037 0.4257 0.5643
O ×1 at 0.5611 0.8012 0.4333
O ×1 at 0.4185 0.5612 0.7950
O ×1 at 0.9634 0.0944 0.3054
O ×1 at 0.2997 0.9571 0.1003
O ×1 at 0.0839 0.3033 0.9708
O ×1 at 0.0565 0.9101 0.7013
O ×1 at 0.6998 0.0422 0.9075
O ×1 at 0.9136 0.7006 0.0520
Volume 120.0 Å³ per formula unit, formation energy -24.69 eV per formula unit

### Mn13Si2Sb2O28
Space group P1 (No. 1), 45 atoms in the conventional cell
Cell: a = 5.547 Å, b = 8.799 Å, c = 11.479 Å, α = 87.17 °, β = 76.41 °, γ = 78.59 °
Mn ×1 at 0.3570 0.3627 0.6887
Mn ×1 at 0.1938 0.6477 0.1482
Mn ×1 at 0.9625 0.6295 0.7061
Mn ×1 at 0.6870 0.6341 0.3343
Mn ×1 at 0.7849 0.3404 0.8525
Mn ×1 at 0.2325 0.0505 0.4374
Mn ×1 at 0.6375 0.3562 0.1435
Mn ×1 at 0.0064 0.9933 0.9993
Mn ×1 at 0.4326 0.9945 0.1454
Mn ×1 at 0.3530 0.6437 0.8538
Mn ×1 at 0.0580 0.3632 0.3087
Mn ×1 at 0.5785 0.9968 0.8493
Mn ×1 at 0.6766 0.0402 0.5638
Si ×1 at 0.7643 0.6833 0.9910
Si ×1 at 0.2221 0.3118 0.0011
Sb ×1 at 0.8473 0.9969 0.2875
Sb ×1 at 0.1345 0.9955 0.7102
O ×1 at 0.0224 0.5902 0.3166
O ×1 at 0.5105 0.6457 0.4627
O ×1 at 0.0572 0.6465 0.9978
O ×1 at 0.6851 0.8709 0.9967
O ×1 at 0.5674 0.3465 0.5625
O ×1 at 0.0155 0.4078 0.7105
O ×1 at 0.3899 0.9327 0.5593
O ×1 at 0.5508 0.1138 0.3963
O ×1 at 0.3128 0.1239 0.9985
O ×1 at 0.7290 0.1105 0.1529
O ×1 at 0.5731 0.6051 0.0924
O ×1 at 0.7260 0.4337 0.2860
O ×1 at 0.9465 0.1178 0.6000
O ×1 at 0.1261 0.8851 0.1638
O ×1 at 0.2606 0.3764 0.1275
O ×1 at 0.9291 0.3489 0.9975
O ×1 at 0.8893 0.1067 0.8463
O ×1 at 0.2924 0.8810 0.8340
O ×1 at 0.9547 0.9298 0.4380
O ×1 at 0.6480 0.8331 0.2713
O ×1 at 0.4091 0.1320 0.7060
O ×1 at 0.7331 0.6214 0.8596
O ×1 at 0.9004 0.8512 0.7242
O ×1 at 0.8672 0.6407 0.5850
O ×1 at 0.3952 0.3827 0.8805
O ×1 at 0.1107 0.1339 0.2918
O ×1 at 0.2924 0.5932 0.6944
O ×1 at 0.1483 0.3345 0.4348
Volume 533.8 Å³ per formula unit, formation energy -85.57 eV per formula unit

### Mn13Si2Sb2O28
Space group Cm (No. 8), 90 atoms in the conventional cell
Cell: a = 5.527 Å, b = 22.480 Å, c = 8.731 Å, β = 100.94 °
Mn ×4 at 0.7946 0.1544 0.3633
Mn ×4 at 0.2220 0.4281 0.6463
Mn ×4 at 0.1619 0.1634 0.6314
Mn ×4 at 0.2923 0.0734 0.3536
Mn ×4 at 0.0531 0.2815 0.0486
Mn ×2 at 0.5043 0.5000 0.9951
Mn ×4 at 0.0007 0.4265 0.9931
Si ×2 at 0.7393 0.5000 0.6793
Si ×2 at 0.7808 0.0000 0.3090
Sb ×4 at 0.5169 0.3556 0.9970
O ×4 at 0.3364 0.3474 0.5911
O ×4 at 0.7431 0.2706 0.6430
O ×2 at 0.4409 0.5000 0.6476
O ×2 at 0.8188 0.5000 0.8696
O ×4 at 0.6461 0.2174 0.3422
O ×4 at 0.1360 0.1469 0.4214
O ×4 at 0.8368 0.2201 0.9324
O ×4 at 0.7573 0.3010 0.1177
O ×2 at 0.6930 0.0000 0.1199
O ×4 at 0.6993 0.4224 0.1101
O ×4 at 0.8504 0.4404 0.6106
O ×4 at 0.3007 0.4172 0.8842
O ×4 at 0.1741 0.4388 0.3768
O ×2 at 0.5765 0.5000 0.3445
O ×4 at 0.7356 0.3620 0.8398
O ×4 at 0.7451 0.1469 0.1333
Volume 532.5 Å³ per formula unit, formation energy -85.50 eV per formula unit

### Zn6Mn9Si4Sb2O28
Space group P-1 (No. 2), 49 atoms in the conventional cell
Cell: a = 5.515 Å, b = 9.116 Å, c = 11.642 Å, α = 86.83 °, β = 76.30 °, γ = 78.87 °
Mn ×2 at 0.6367 0.6493 0.2919
Mn ×1 at 0.0000 0.0000 0.0000
Mn ×2 at 0.9222 0.6418 0.7168
Mn ×2 at 0.2787 0.0010 0.4253
Mn ×2 at 0.4263 0.0044 0.1443
Zn ×2 at 0.6574 0.3424 0.1382
Zn ×2 at 0.0539 0.6707 0.4282
Zn ×2 at 0.2050 0.6607 0.1377
Si ×2 at 0.7591 0.6902 0.0033
Si ×2 at 0.5204 0.3140 0.4236
Sb ×2 at 0.1391 0.9997 0.7196
O ×2 at 0.5869 0.8864 0.2910
O ×2 at 0.4065 0.8718 0.5890
O ×2 at 0.6912 0.8728 0.0041
O ×2 at 0.6698 0.3892 0.3030
O ×2 at 0.3918 0.6495 0.4599
O ×2 at 0.7306 0.1180 0.1535
O ×2 at 0.5828 0.6237 0.1216
O ×2 at 0.9375 0.3561 0.0010
O ×2 at 0.2178 0.3611 0.4358
O ×2 at 0.8847 0.8764 0.7140
O ×2 at 0.9836 0.4073 0.7148
O ×2 at 0.1178 0.8845 0.1544
O ×2 at 0.3104 0.3698 0.1126
O ×2 at 0.9689 0.8931 0.4171
Volume 557.9 Å³ per formula unit, formation energy -112.29 eV per formula unit

### Sm2MnSbO7
Space group Imma (No. 74), 44 atoms in the conventional cell
Cell: a = 7.127 Å, b = 7.435 Å, c = 10.345 Å
Sm ×4 at 0.2500 0.2500 0.7500
Sm ×4 at 0.0000 0.0000 0.0000
Mn ×4 at 0.7500 0.7500 0.7500
Sb ×4 at 0.5000 0.5000 0.0000
O ×4 at 0.0000 0.7500 0.1228
O ×4 at 0.5000 0.7500 0.0731
O ×4 at 0.0000 0.2500 0.1717
O ×16 at 0.2964 0.9657 0.8750
Volume 137.1 Å³ per formula unit, formation energy -31.04 eV per formula unit

### Sm2MnSb2O
Space group R3m (No. 160), 18 atoms in the conventional cell
Cell: a = 3.790 Å, c = 30.912 Å
Sm ×3 at 0.0000 0.0000 0.0433
Sm ×3 at 0.6667 0.3333 0.9586
Mn ×3 at 0.3333 0.6667 0.8344
Sb ×3 at 0.0000 0.0000 0.8854
Sb ×3 at 0.3333 0.6667 0.1159
O ×3 at 0.3333 0.6667 0.9959
Volume 128.1 Å³ per formula unit, formation energy -7.89 eV per formula unit